# Relaxed crystal structure (calculated, ±0.03 eV/atom)

Li5Ni2Mn5O12
Space group C2 (No. 5), 48 atoms in the conventional cell
Cell: a = 5.079 Å, b = 8.817 Å, c = 9.652 Å, β = 100.82 °
Li ×4 at 0.7617 0.5833 0.7546; neighbours 6 O at 2.03–2.20 Å
Li ×4 at 0.2475 0.9191 0.2417; neighbours 6 O at 2.02–2.24 Å
Li ×2 at 0.5000 0.5762 0.0000; neighbours 6 O at 2.02–2.19 Å
Mn ×2 at 0.0000 0.9287 0.5000; neighbours 6 O at 2.10–2.16 Å
Mn ×4 at 0.7368 0.7461 0.2437; neighbours 6 O at 1.92–2.26 Å
Mn ×2 at 0.0000 0.5839 0.5000; neighbours 6 O at 1.93–2.16 Å
Mn ×2 at 0.5000 0.9172 0.0000; neighbours 6 O at 1.90–1.95 Å
Ni ×2 at 0.0000 0.7421 0.0000; neighbours 6 O at 2.03–2.12 Å
Ni ×2 at 0.5000 0.7561 0.5000; neighbours 6 O at 2.02–2.21 Å
O ×4 at 0.8454 0.8997 0.1222; neighbours 2 Mn at 1.93 Å, 1 Ni at 2.07 Å, 3 Li at 2.14–2.19 Å
O ×4 at 0.9094 0.7421 0.6279; neighbours 3 Mn at 1.97–2.16 Å, 2 Li at 2.09–2.24 Å, 1 Ni at 2.21 Å
O ×4 at 0.8788 0.5698 0.1118; neighbours 2 Mn at 1.90–2.21 Å, 3 Li at 2.02 Å, 1 Ni at 2.03 Å
O ×4 at 0.3919 0.9271 0.6169; neighbours 3 Mn at 1.93–2.26 Å, 1 Ni at 2.02 Å, 2 Li at 2.07–2.10 Å
O ×4 at 0.3930 0.7603 0.1207; neighbours 2 Mn at 1.92–1.95 Å, 3 Li at 2.05–2.20 Å, 1 Ni at 2.12 Å
O ×4 at 0.3883 0.6006 0.6355; neighbours 3 Mn at 1.92–2.16 Å, 2 Li at 2.03–2.18 Å, 1 Ni at 2.05 Å
Volume 212.3 Å³ per formula unit, formation energy -2.010 eV/atom